Relaxed crystal structures (calculated, ±0.07 eV/atom)

Al2Si2O9
Space group Cc (No. 9), 52 atoms in the conventional cell
Cell: a = 5.232 Å, b = 9.014 Å, c = 14.997 Å, β = 96.76 °
Al ×4 at 0.3090 0.2431 0.2762
Al ×4 at 0.3612 0.9267 0.2764
Si ×4 at 0.7333 0.9046 0.4591
Si ×4 at 0.2496 0.0763 0.4589
O ×4 at 0.2855 0.2409 0.4995
O ×4 at 0.4899 0.9760 0.4995
O ×4 at 0.9834 0.0068 0.4825
O ×4 at 0.6610 0.8862 0.3506
O ×4 at 0.2583 0.0849 0.3505
O ×4 at 0.6474 0.2855 0.3162
O ×4 at 0.5003 0.7767 0.2046
O ×4 at 0.5244 0.3814 0.2333
O ×4 at 0.4248 0.0862 0.2039
Volume 175.6 Å³ per formula unit, formation energy -2.430 eV/atom

SiO2
Space group Cm (No. 8), 120 atoms in the conventional cell
Cell: a = 22.818 Å, b = 8.266 Å, c = 13.336 Å, β = 125.72 °
Si ×4 at 0.9590 0.1898 0.0999
Si ×4 at 0.0424 0.1861 0.9016
Si ×4 at 0.9577 0.3140 0.3170
Si ×4 at 0.0412 0.3098 0.6820
Si ×4 at 0.4011 0.1862 0.8405
Si ×4 at 0.6041 0.1883 0.1611
Si ×4 at 0.8957 0.8117 0.4525
Si ×4 at 0.0989 0.8141 0.5382
Si ×4 at 0.2499 0.6875 0.6129
Si ×4 at 0.7501 0.6874 0.3939
O ×4 at 0.0440 0.2214 0.1678
O ×4 at 0.9563 0.2033 0.8321
O ×4 at 0.0438 0.2973 0.4199
O ×4 at 0.9565 0.2754 0.5804
O ×4 at 0.9358 0.2548 0.1850
O ×4 at 0.0647 0.2454 0.8139
O ×4 at 0.4126 0.7843 0.9702
O ×4 at 0.5845 0.7954 0.0244
O ×4 at 0.9156 0.2044 0.3555
O ×4 at 0.0884 0.2169 0.6460
O ×2 at 0.9428 0.0000 0.0748
O ×2 at 0.0648 0.0000 0.9390
O ×2 at 0.9352 0.5000 0.3096
O ×2 at 0.0563 0.5000 0.6884
O ×4 at 0.3199 0.2279 0.7295
O ×4 at 0.6804 0.2720 0.2579
O ×4 at 0.8201 0.7246 0.3974
O ×4 at 0.1802 0.7756 0.5884
O ×2 at 0.9178 0.5000 0.8316
O ×2 at 0.6069 0.0000 0.1935
O ×2 at 0.8910 0.0000 0.4770
O ×2 at 0.0808 0.0000 0.4954
O ×4 at 0.7506 0.2025 0.4936
O ×2 at 0.2487 0.5000 0.6421
O ×2 at 0.7492 0.5000 0.4255
Volume 51.1 Å³ per formula unit, formation energy -3.159 eV/atom

Li8Mn13Cr3O32
Space group C2/m (No. 12), 112 atoms in the conventional cell
Cell: a = 11.501 Å, b = 11.355 Å, c = 10.126 Å, β = 123.77 °
Li ×4 at 0.8147 0.0000 0.3843
Li ×4 at 0.3179 0.0000 0.3874
Li ×8 at 0.6836 0.2506 0.1155
Mn ×4 at 0.7500 0.7500 0.5000
Mn ×8 at 0.5025 0.6241 0.2543
Mn ×8 at 0.4996 0.8748 0.2496
Mn ×2 at 0.0000 0.0000 0.0000
Mn ×4 at 0.7510 0.0000 0.0010
Cr ×4 at 0.5000 0.2486 0.5000
Cr ×2 at 0.5000 0.0000 0.0000
O ×8 at 0.6168 0.6367 0.4794
O ×8 at 0.6165 0.8649 0.4760
O ×8 at 0.3944 0.2497 0.2634
O ×8 at 0.6068 0.7495 0.2454
O ×4 at 0.6050 0.0000 0.2358
O ×4 at 0.1116 0.0000 0.2532
O ×4 at 0.8939 0.0000 0.2572
O ×4 at 0.3933 0.0000 0.2553
O ×8 at 0.3825 0.8856 0.0224
O ×8 at 0.3872 0.3870 0.0250
Volume 549.6 Å³ per formula unit, formation energy -2.145 eV/atom

NpAg3
Space group Fm-3m (No. 225), 16 atoms in the conventional cell
Cell: a = 6.951 Å
Np ×4 at 0.5000 0.5000 0.0000
Ag ×8 at 0.7500 0.2500 0.2500
Ag ×4 at 0.5000 0.0000 0.0000
Volume 84.0 Å³ per formula unit, formation energy 0.152 eV/atom
Same arrangement of atoms: Fe3Al, BaEu3, CsEu3, Ni3Sb

K3MgSbS4
Space group R3m (No. 160), 27 atoms in the conventional cell
Cell: a = 9.583 Å, c = 9.843 Å
K ×9 at 0.1859 0.3717 0.3730
Mg ×3 at 0.0000 0.0000 0.2872
Sb ×3 at 0.0000 0.0000 0.0004
S ×3 at 0.0000 0.0000 0.5177
S ×9 at 0.8782 0.7565 0.1379
Volume 260.9 Å³ per formula unit, formation energy -1.140 eV/atom

PuP3
Space group P6_3/mmc (No. 194), 8 atoms in the conventional cell
Cell: a = 5.582 Å, c = 5.347 Å
Pu ×2 at 0.6667 0.3333 0.2500
P ×6 at 0.3904 0.1952 0.7500
Volume 72.1 Å³ per formula unit, formation energy -0.614 eV/atom
Same arrangement of atoms: PaP3

KNaSnSi5O16
Space group C2/m (No. 12), 96 atoms in the conventional cell
Cell: a = 10.272 Å, b = 15.709 Å, c = 9.196 Å, β = 105.63 °
K ×4 at 0.4070 0.5000 0.6553
Na ×4 at 0.0000 0.6439 0.5000
Si ×8 at 0.7973 0.4004 0.7523
Si ×8 at 0.0559 0.7998 0.7248
Si ×4 at 0.0000 0.2924 0.0000
Sn ×4 at 0.7500 0.2500 0.5000
O ×8 at 0.6364 0.3921 0.7422
O ×8 at 0.1372 0.7332 0.6485
O ×4 at 0.8354 0.5000 0.7628
O ×8 at 0.8823 0.3532 0.9026
O ×8 at 0.0616 0.7668 0.8931
O ×8 at 0.8288 0.3616 0.6034
O ×8 at 0.0966 0.8206 0.3686
O ×8 at 0.7690 0.4615 0.1231
O ×4 at 0.9569 0.5000 0.4384
Volume 357.3 Å³ per formula unit, formation energy -2.504 eV/atom

MgSi2
Space group P1 (No. 1), 12 atoms in the conventional cell
Cell: a = 5.407 Å, b = 7.211 Å, c = 7.392 Å, α = 118.92 °, β = 100.52 °, γ = 100.88 °
Mg ×1 at 0.1717 0.5552 0.4083
Mg ×1 at 0.5290 0.4653 0.6986
Mg ×1 at 0.7599 0.1143 0.3264
Mg ×1 at 0.8670 0.2712 0.9491
Si ×1 at 0.2453 0.1584 0.1959
Si ×1 at 0.0498 0.5269 0.7363
Si ×1 at 0.3858 0.0425 0.6621
Si ×1 at 0.3065 0.5993 0.0695
Si ×1 at 0.7447 0.6622 0.2510
Si ×1 at 0.1075 0.9020 0.8162
Si ×1 at 0.1579 0.8916 0.2904
Si ×1 at 0.6749 0.8109 0.5964
Volume 58.7 Å³ per formula unit, formation energy 0.145 eV/atom